Bond lengths by coordination number (computed, machine-learned potential)

| bond | neighbours | average length, median (Å) | average length, middle 80% (Å) | crystals | example |
| --- | --- | --- | --- | --- | --- |
| La(III)–I | 7 | 3.24 | 3.21–3.28 | 14 | K2LaI5 |
| La(III)–I | 8 | 3.31 | 3.29–3.34 | 17 | Sr9La5I33 |

* * *

Polymorphs of MgLaI5 (±1.1 kcal/mol)

a) P2_1/c, 375.1 Å³ per formula unit, relative energy 21.2 kcal/mol; a = 10.797 Å, b = 11.775 Å, c = 12.034 Å, β = 101.3 °
   La (0.501, 0.250, 0.249): 6 I at 3.13–3.16 Å
   Mg (0.869, 0.501, 0.386): 4 I at 2.71–2.75 Å
   I (0.796, 0.294, 0.294): 1 Mg at 2.73 Å, 1 La at 3.16 Å
   I (0.794, 0.709, 0.296): 1 Mg at 2.73 Å, 1 La at 3.16 Å
   I (0.498, 0.829, 0.501): 2 La at 3.15 Å
   I (0.530, 0.000, 0.170): 2 La at 3.13 Å
   I (0.123, 0.501, 0.387): 2 Mg at 2.71–2.75 Å

b) Cmcm, 260.6 Å³ per formula unit, relative energy 0.0 kcal/mol; a = 4.288 Å, b = 14.188 Å, c = 17.132 Å
   La (0.000, 0.483, 0.250): 8 I at 3.14–3.46 Å
   Mg (0.500, 0.500, 0.000): 6 I at 2.87–2.92 Å
   I (0.000, 0.105, 0.143): 1 Mg at 2.87 Å, 2 La at 3.30 Å
   I (0.000, 0.385, 0.065): 2 Mg at 2.92 Å, 1 La at 3.46 Å
   I (0.000, 0.178, 0.750): 2 La at 3.14 Å

c) P2_1/c, 308.9 Å³ per formula unit, relative energy 13.3 kcal/mol; a = 8.952 Å, b = 11.374 Å, c = 14.465 Å, β = 123.0 °
   La (0.954, 0.440, 0.165): 7 I at 3.18–3.45 Å
   Mg (0.439, 0.027, 0.674): 4 I at 2.70–2.79 Å
   I (0.926, 0.671, 0.282): 2 La at 3.19–3.21 Å
   I (0.595, 0.341, 0.953): 1 Mg at 2.71 Å, 1 La at 3.21 Å
   I (0.133, 0.148, 0.516): 1 Mg at 2.79 Å, 2 La at 3.29–3.45 Å
   I (0.749, 0.354, 0.277): 1 Mg at 2.70 Å, 1 La at 3.20 Å
   I (0.364, 0.995, 0.830): 1 Mg at 2.71 Å, 1 La at 3.18 Å

d) Cc, 326.1 Å³ per formula unit, relative energy 19.1 kcal/mol; a = 11.825 Å, b = 10.627 Å, c = 11.866 Å, β = 119.0 °
   La (0.748, 0.750, 0.507): 6 I at 3.14–3.16 Å
   Mg (0.498, 0.846, 0.756): 4 I at 2.71–2.73 Å
   I (0.613, 0.677, 0.670): 1 Mg at 2.73 Å, 1 La at 3.14 Å
   I (0.669, 0.963, 0.977): 1 Mg at 2.71 Å, 1 La at 3.16 Å
   I (0.997, 0.834, 0.757): 2 La at 3.14 Å
   I (0.329, 0.964, 0.535): 1 Mg at 2.71 Å, 1 La at 3.16 Å
   I (0.382, 0.678, 0.843): 1 Mg at 2.73 Å, 1 La at 3.14 Å

e) P2_1/c, 319.1 Å³ per formula unit, relative energy 18.4 kcal/mol; a = 7.932 Å, b = 14.598 Å, c = 11.831 Å, β = 111.3 °
   La (0.971, 0.259, 0.374): 6 I at 3.11–3.21 Å
   Mg (0.615, 0.966, 0.274): 4 I at 2.71–2.75 Å
   I (0.256, 0.935, 0.227): 1 Mg at 2.73 Å, 1 La at 3.11 Å
   I (0.995, 0.179, 0.133): 2 La at 3.14 Å
   I (0.399, 0.653, 0.199): 1 Mg at 2.75 Å, 1 La at 3.15 Å
   I (0.212, 0.090, 0.494): 1 Mg at 2.71 Å, 1 La at 3.14 Å
   I (0.307, 0.394, 0.412): 1 Mg at 2.71 Å, 1 La at 3.21 Å

f) Pnma, 263.7 Å³ per formula unit, relative energy 0.9 kcal/mol; a = 17.181 Å, b = 4.287 Å, c = 14.321 Å
   La (0.661, 0.250, 0.741): 8 I at 3.13–3.48 Å
   Mg (0.588, 0.250, 0.245): 6 I at 2.90–2.92 Å
   I (0.520, 0.750, 0.356): 2 Mg at 2.91 Å, 1 La at 3.41 Å
   I (0.554, 0.750, 0.865): 1 Mg at 2.90 Å, 2 La at 3.32 Å
   I (0.660, 0.750, 0.582): 2 La at 3.13 Å
   I (0.657, 0.750, 0.136): 2 Mg at 2.90 Å, 1 La at 3.48 Å
   I (0.730, 0.250, 0.356): 1 Mg at 2.92 Å, 2 La at 3.29 Å

* * *

Lowest-energy products of mixtures of solids, 0 K

LaI3 + PI3: no products of lower energy found

Sb2Te3 + 2 La = Sb + LaTe2 + LaSbTe
Formation energies (kcal/mol): Sb2Te3 −13; La 0; Sb 0; LaTe2 −111; LaSbTe −102.
ΔE = 1×(0) + 1×(−111) + 1×(−102) − 1×(−13) − 2×(0) = −200 ± 6 kcal/mol

DyN + Pm: no products of lower energy found

PdTe + 10 CeTe2 = Ce10Te19 + PdTe2
Formation energies (kcal/mol): PdTe −17.9; CeTe2 −107.2; Ce10Te19 −1068.9; PdTe2 −25.4.
ΔE = 1×(−1068.9) + 1×(−25.4) − 1×(−17.9) − 10×(−107.2) ≈ −4 ± 20 kcal/mol

BeBr2 + BBr3: no products of lower energy found

10 Tl2Te3 + 9 W = 4 Tl5Te3 + 9 WTe2
Formation energies (kcal/mol): Tl2Te3 −19.41; W 0.00; Tl5Te3 −48.10; WTe2 −10.77.
ΔE = 4×(−48.10) + 9×(−10.77) − 10×(−19.41) − 9×(0.00) ≈ −95 ± 40 kcal/mol